Li2LuSiO5 polymorphs (computed, from a machine-learned potential, ±6 kJ/mol)

1) P-1, 105.1 Å³ per formula unit, relative energy 67.2 kJ/mol; a = 5.292 Å, b = 5.511 Å, c = 8.050 Å, α = 107.9 °, β = 98.7 °, γ = 104.0 °
   Li: 4 O at 1.87–2.09 Å
   Lu: 6 O at 2.17–2.35 Å
   Si: 4 O at 1.61–1.64 Å
   O: 0 to 1 Si at 1.61–1.64 Å, 1 to 2 Li at 1.87–2.09 Å, 1 to 2 Lu at 2.17–2.35 Å

2) P-1, 110.3 Å³ per formula unit, relative energy 0.0 kJ/mol; a = 5.203 Å, b = 5.479 Å, c = 8.560 Å, α = 72.3 °, β = 73.4 °, γ = 77.7 °
   Li: 4 O at 1.84–2.30 Å
   Lu: 6 O at 2.12–2.29 Å
   Si: 4 O at 1.61–1.65 Å
   O: 0 to 1 Si at 1.61–1.65 Å, 1 to 2 Li at 1.84–2.30 Å, 1 to 2 Lu at 2.12–2.29 Å, 0 to 1 O at 1.54 Å


Lu2Si2O7 polymorphs (±7 meV/atom)

1) P4_12_12, 127.2 Å³ per formula unit, energy above the lowest 4 meV/atom; a = 6.535 Å, c = 11.914 Å
   Lu (0.648, 0.125, 0.366): 7 O at 2.15–2.48 Å
   Si (0.847, 0.099, 0.878): 4 O at 1.61–1.66 Å
   O (0.862, 0.306, 0.952): 1 Si at 1.62 Å, 2 Lu at 2.20–2.24 Å
   O (0.665, 0.946, 0.926): 1 Si at 1.66 Å, 3 Lu at 2.22–2.48 Å
   O (0.814, 0.186, 0.750): 2 Si at 1.64 Å
   O (0.069, 0.972, 0.626): 1 Si at 1.61 Å, 2 Lu at 2.15–2.31 Å

2) P4_32_12, 127.2 Å³ per formula unit, energy above the lowest 4 meV/atom; a = 6.536 Å, c = 11.911 Å
   Lu (0.648, 0.875, 0.116): 7 O at 2.15–2.48 Å
   Si (0.653, 0.401, 0.122): 4 O at 1.61–1.66 Å
   O (0.835, 0.554, 0.074): 1 Si at 1.66 Å, 3 Lu at 2.22–2.48 Å
   O (0.472, 0.569, 0.126): 1 Si at 1.61 Å, 2 Lu at 2.15–2.31 Å
   O (0.638, 0.194, 0.048): 1 Si at 1.62 Å, 2 Lu at 2.20–2.24 Å
   O (0.686, 0.314, 0.250): 2 Si at 1.64 Å

3) C2/m, 136.8 Å³ per formula unit, energy above the lowest 0 meV/atom; a = 6.744 Å, b = 8.809 Å, c = 4.708 Å, β = 102.0 °
   Lu (0.500, 0.193, 0.500): 6 O at 2.19–2.26 Å
   Si (0.780, 0.000, 0.088): 4 O at 1.62 Å
   O (0.237, 0.848, 0.720): 1 Si at 1.63 Å, 2 Lu at 2.19–2.26 Å
   O (0.000, 0.000, 0.000): 2 Si at 1.62 Å
   O (0.385, 0.000, 0.216): 1 Si at 1.62 Å, 2 Lu at 2.20 Å


Relaxed crystal structures (±1.2 kcal/mol per atom)

### LuMn6Sn6
Space group P6/mmm (No. 191), 13 atoms in the conventional cell
Cell: a = 5.448 Å, c = 8.925 Å
Lu ×1 at 0.0000 0.0000 0.0000; neighbours 8 Sn at 2.99–3.15 Å, 12 Mn at 3.50 Å
Mn ×6 at 0.5000 0.0000 0.7529; neighbours 6 Sn at 2.71–2.83 Å, 4 Mn at 2.72 Å, 2 Lu at 3.50 Å
Sn ×2 at 0.3333 0.6667 0.0000; neighbours 6 Mn at 2.71 Å, 3 Sn at 3.15 Å, 3 Lu at 3.15 Å
Sn ×2 at 0.3333 0.6667 0.5000; neighbours 6 Mn at 2.75 Å, 9 Sn at 3.15–3.47 Å
Sn ×2 at 0.0000 0.0000 0.6650; neighbours 6 Mn at 2.83 Å, 7 Sn at 2.95–3.47 Å, 1 Lu at 2.99 Å
Volume 229.4 Å³ per formula unit, formation energy -68 kcal/mol
Same arrangement of atoms: ScFe6Sn6, LuFe6Sn6, ScMn6Sn6, HfMn6Sn6

---

### ZnH8C2N4S2I2
Space group P2_1/c (No. 14), 76 atoms in the conventional cell
Cell: a = 10.438 Å, b = 7.291 Å, c = 14.727 Å, β = 91.43 °
Zn ×4 at 0.7723 0.5077 0.8842; neighbours 2 S at 2.33–2.35 Å, 2 I at 2.63 Å
H ×4 at 0.7242 0.6655 0.6015; neighbours 1 N at 1.01 Å
H ×4 at 0.6884 0.5935 0.7100; neighbours 1 N at 1.01 Å
H ×4 at 0.9262 0.6410 0.5489; neighbours 1 N at 1.01 Å
H ×4 at 0.0475 0.5440 0.6162; neighbours 1 N at 1.01 Å
H ×4 at 0.5537 0.2705 0.1059; neighbours 1 N at 1.01 Å
H ×4 at 0.6112 0.2475 0.9971; neighbours 1 N at 1.01 Å
H ×4 at 0.6947 0.3684 0.2230; neighbours 1 N at 1.01 Å
H ×4 at 0.8471 0.4445 0.1943; neighbours 1 N at 1.01 Å
C ×4 at 0.8750 0.5660 0.6762; neighbours 2 N at 1.32 Å, 1 S at 1.72 Å
C ×4 at 0.7391 0.3502 0.0892; neighbours 2 N at 1.32 Å, 1 S at 1.73 Å
S ×4 at 0.9306 0.4660 0.7755; neighbours 1 C at 1.72 Å, 1 Zn at 2.35 Å
S ×4 at 0.8639 0.3812 0.0154; neighbours 1 C at 1.73 Å, 1 Zn at 2.33 Å
I ×4 at 0.7231 0.8572 0.9095; neighbours 1 Zn at 2.63 Å
I ×4 at 0.5555 0.3622 0.8242; neighbours 1 Zn at 2.63 Å
N ×4 at 0.7549 0.6209 0.6634; neighbours 2 H at 1.01 Å, 1 C at 1.32 Å
N ×4 at 0.9565 0.5898 0.6095; neighbours 2 H at 1.01 Å, 1 C at 1.33 Å
N ×4 at 0.6280 0.2773 0.0632; neighbours 2 H at 1.01 Å, 1 C at 1.32 Å
N ×4 at 0.7593 0.3977 0.1748; neighbours 2 H at 1.01 Å, 1 C at 1.32 Å
Volume 280.1 Å³ per formula unit, formation energy -135 kcal/mol


Isostructural LuASn, A = Cu, Ag and Au, P6_3mc (No. 186) (±5 kJ/mol per atom)

- LuCuSn: a 4.437 Å, c 7.058 Å, volume per formula unit 60.2 Å³, formation energy from the elements -195 kJ/mol
- LuAgSn: a 4.610 Å, c 7.199 Å, volume per formula unit 66.2 Å³, formation energy from the elements -175 kJ/mol
- LuAuSn: a 4.566 Å, c 7.244 Å, volume per formula unit 65.4 Å³, formation energy from the elements -243 kJ/mol


Relaxed crystal structure

### LuCuSn
Space group P6_3mc (No. 186), 6 atoms in the conventional cell
Cell: a = 4.437 Å, c = 7.058 Å
Lu ×2 at 0.0000 0.0000 0.0002; neighbours 6 Cu at 2.85–3.43 Å, 6 Sn at 3.03–3.20 Å, 8 Lu at 3.53–4.44 Å
Cu ×2 at 0.6667 0.3333 0.8240; neighbours 4 Sn at 2.65–2.85 Å, 6 Lu at 2.85–3.43 Å
Sn ×2 at 0.3333 0.6667 0.7285; neighbours 4 Cu at 2.65–2.85 Å, 6 Lu at 3.03–3.20 Å
Volume 60.2 Å³ per formula unit, formation energy -195 kJ/mol
Same arrangement of atoms: ErCuSn, GdZnIn, DyAuGe, ErCuPb


Sr2LuTaO6 polymorphs (±1.5 kcal/mol)

A) P2_1/c, 136.2 Å³ per formula unit, relative energy 0.0 kcal/mol
   Sr: 10 O at 2.51–3.28 Å
   Lu: 6 O at 2.19 Å
   Ta: 6 O at 1.99 Å
   O: 1 Ta at 1.99 Å, 1 Lu at 2.19 Å, 4 Sr at 2.51–3.28 Å
   O: 1 Ta at 1.99 Å, 1 Lu at 2.19 Å, 3 Sr at 2.53–2.87 Å
   O: 1 Ta at 1.99 Å, 1 Lu at 2.19 Å, 3 Sr at 2.53–2.88 Å

B) Fm-3m, 139.7 Å³ per formula unit, relative energy 12.1 kcal/mol
   Sr: 12 O at 2.91 Å
   Lu: 6 O at 2.15 Å
   Ta: 6 O at 1.97 Å
   O: 1 Ta at 1.97 Å, 1 Lu at 2.15 Å, 4 Sr at 2.91 Å